# Relaxed crystal structure (calculated, machine-learned potential, ±0.03 eV per atom)

### CdEuB5O10
Space group P2_1/c (No. 14), 68 atoms in the conventional cell
Cell: a = 8.535 Å, b = 7.847 Å, c = 12.519 Å, β = 130.50 °
Eu ×4 at 0.5472 0.1769 0.7376
Cd ×4 at 0.0305 0.4037 0.6295
B ×4 at 0.8310 0.5727 0.7474
B ×4 at 0.4239 0.3236 0.9045
B ×4 at 0.2205 0.5307 0.9417
B ×4 at 0.6469 0.6057 0.4890
B ×4 at 0.9692 0.3226 0.9046
O ×4 at 0.6838 0.7043 0.7181
O ×4 at 0.7900 0.5312 0.6164
O ×4 at 0.8048 0.4162 0.7965
O ×4 at 0.0403 0.6387 0.8507
O ×4 at 0.2830 0.4681 0.8618
O ×4 at 0.6051 0.3842 0.9260
O ×4 at 0.4785 0.2334 0.0267
O ×4 at 0.1671 0.3810 0.9874
O ×4 at 0.0872 0.6666 0.5809
O ×4 at 0.3746 0.4370 0.6246
Volume 159.4 Å³ per formula unit, formation energy -46.94 eV per formula unit

* * *

# Relaxed crystal structures (±0.7 kcal/mol per atom)

K5FeO4
Space group Pbca (No. 61), 80 atoms in the conventional cell
Cell: a = 6.660 Å, b = 20.229 Å, c = 11.181 Å
K ×8 at 0.5763 0.5020 0.8514; neighbours 6 O at 2.68–3.44 Å
K ×8 at 0.9152 0.0663 0.5655; neighbours 4 O at 2.57–2.81 Å
K ×8 at 0.4236 0.1331 0.2033; neighbours 6 O at 2.68–3.07 Å
K ×8 at 0.1165 0.2533 0.5904; neighbours 5 O at 2.64–3.50 Å
K ×8 at 0.1083 0.3247 0.3305; neighbours 4 O at 2.61–2.68 Å
Fe ×8 at 0.3208 0.3756 0.9647; neighbours 4 O at 1.90–1.92 Å
O ×8 at 0.2460 0.1273 0.6295; neighbours 1 Fe at 1.91 Å, 5 K at 2.61–2.81 Å
O ×8 at 0.2389 0.2961 0.8846; neighbours 1 Fe at 1.92 Å, 6 K at 2.64–3.50 Å
O ×8 at 0.2037 0.4488 0.8844; neighbours 1 Fe at 1.90 Å, 7 K at 2.57–3.44 Å
O ×8 at 0.1043 0.3828 0.5457; neighbours 1 Fe at 1.90 Å, 7 K at 2.63–3.40 Å
Volume 188.3 Å³ per formula unit, formation energy −358 kcal/mol

---

Mo2Ge3O12
Space group Ia-3d (No. 230), 136 atoms in the conventional cell
Cell: a = 12.078 Å
Ge ×24 at 0.2500 0.6250 0.5000; neighbours 4 O at 1.74 Å
Mo ×16 at 0.2500 0.2500 0.2500; neighbours 6 O at 1.90 Å
O ×96 at 0.6052 0.2030 0.2121; neighbours 1 Ge at 1.74 Å, 1 Mo at 1.90 Å
Volume 220.2 Å³ per formula unit, formation energy −681 kcal/mol